## Crystal structures (calculated, ±5 kJ/mol per atom)

### Lu3Pt
Space group Pnma (No. 62), 16 atoms in the conventional cell
Cell: a = 6.916 Å, b = 9.126 Å, c = 6.344 Å
Lu ×8 at 0.6830 0.5580 0.8164; neighbours 3 Pt at 2.81–3.19 Å, 11 Lu at 3.40–4.15 Å
Lu ×4 at 0.5251 0.7500 0.3834; neighbours 3 Pt at 2.74–3.78 Å, 12 Lu at 3.40–4.15 Å
Pt ×4 at 0.8961 0.7500 0.5369; neighbours 9 Lu at 2.74–3.78 Å
Volume 100.1 Å³ per formula unit, formation energy -274 kJ/mol

---

### Li4Ti5Nb3O16
Space group Cm (No. 8), 56 atoms in the conventional cell
Cell: a = 10.272 Å, b = 5.880 Å, c = 9.742 Å, β = 90.69 °
Li ×2 at 0.3341 0.0000 0.9038; neighbours 4 O at 1.92–1.96 Å
Li ×2 at 0.4961 0.5000 0.9873; neighbours 4 O at 1.76–2.02 Å
Li ×2 at 0.4861 0.5000 0.4971; neighbours 4 O at 1.76–2.05 Å
Li ×2 at 0.1682 0.5000 0.3878; neighbours 4 O at 1.85–2.00 Å
Ti ×4 at 0.4170 0.2433 0.2177; neighbours 6 O at 1.96–2.05 Å, 1 Ti at 2.86 Å
Ti ×2 at 0.3278 0.0000 0.4953; neighbours 6 O at 1.89–2.18 Å
Ti ×2 at 0.3203 0.5000 0.7192; neighbours 6 O at 1.94–2.16 Å, 2 Nb at 2.72 Å
Ti ×2 at 0.1742 0.5000 0.9907; neighbours 6 O at 1.99–2.16 Å
Nb ×2 at 0.1689 0.0000 0.2162; neighbours 6 O at 2.01 Å
Nb ×4 at 0.0862 0.7154 0.7109; neighbours 6 O at 2.04–2.23 Å, 1 Nb at 2.53 Å, 1 Ti at 2.72 Å
O ×4 at 0.4135 0.2455 0.5947; neighbours 1 Li at 1.93 Å, 2 Ti at 1.94–2.16 Å, 1 Nb at 2.10 Å
O ×2 at 0.4787 0.0000 0.3401; neighbours 3 Ti at 1.96–2.18 Å, 1 Li at 2.00 Å
O ×2 at 0.3344 0.0000 0.1053; neighbours 1 Li at 1.96 Å, 2 Ti at 1.99 Å, 1 Nb at 2.03 Å
O ×2 at 0.4979 0.5000 0.3170; neighbours 1 Li at 1.76 Å, 2 Ti at 1.97 Å, 1 Nb at 2.02 Å
O ×2 at 0.4950 0.5000 0.8063; neighbours 1 Li at 1.76 Å, 1 Ti at 1.98 Å, 2 Nb at 2.14 Å
O ×4 at 0.2617 0.2200 0.3438; neighbours 1 Li at 1.96 Å, 1 Nb at 2.02 Å, 2 Ti at 2.03–2.07 Å
O ×2 at 0.3379 0.5000 0.1019; neighbours 1 Li at 1.98 Å, 3 Ti at 1.99–2.05 Å
O ×2 at 0.1670 0.0000 0.5874; neighbours 1 Ti at 1.89 Å, 1 Li at 2.05 Å, 2 Nb at 2.23 Å
O ×4 at 0.2448 0.7344 0.8384; neighbours 1 Li at 1.92 Å, 2 Ti at 1.97–2.16 Å, 1 Nb at 2.04 Å
O ×2 at 0.1872 0.5000 0.5766; neighbours 1 Li at 1.85 Å, 1 Ti at 1.94 Å, 2 Nb at 2.10 Å
O ×4 at 0.0821 0.7565 0.1028; neighbours 1 Nb at 2.01 Å, 1 Li at 2.02 Å, 2 Ti at 2.04–2.09 Å
O ×2 at 0.0163 0.5000 0.8594; neighbours 1 Li at 1.93 Å, 1 Ti at 2.05 Å, 2 Nb at 2.06 Å
Volume 294.2 Å³ per formula unit, formation energy -7664 kJ/mol

---

### MgH16PNO10
Space group Pmn2_1 (No. 31), 58 atoms in the conventional cell
Cell: a = 6.919 Å, b = 6.074 Å, c = 11.157 Å
Mg ×2 at 0.5000 0.8684 0.8710; neighbours 6 O at 2.04–2.11 Å
P ×2 at 0.5000 0.5033 0.4990; neighbours 4 O at 1.54 Å
H ×2 at 0.5000 0.2191 0.7037; neighbours 1 O at 0.99 Å
H ×2 at 0.5000 0.3156 0.8345; neighbours 1 O at 0.97 Å
H ×4 at 0.3841 0.4915 0.9904; neighbours 1 O at 0.99 Å
H ×4 at 0.2984 0.7051 0.6792; neighbours 1 O at 0.99 Å
H ×4 at 0.1807 0.6664 0.7991; neighbours 1 O at 0.99 Å
H ×4 at 0.2520 0.1214 0.0024; neighbours 1 O at 0.98 Å
H ×4 at 0.1826 0.8759 0.0143; neighbours 1 O at 0.99 Å
H ×2 at 0.5000 0.7282 0.2795; neighbours 1 N at 1.04 Å
H ×2 at 0.5000 0.8529 0.1415; neighbours 1 N at 1.02 Å
H ×4 at 0.3802 0.9694 0.2523; neighbours 1 N at 1.03 Å
N ×2 at 0.5000 0.8765 0.2322; neighbours 4 H at 1.02–1.04 Å
O ×2 at 0.5000 0.4832 0.3613; neighbours 1 P at 1.54 Å
O ×2 at 0.5000 0.2720 0.5557; neighbours 1 P at 1.54 Å
O ×4 at 0.3171 0.6260 0.5400; neighbours 1 P at 1.54 Å
O ×2 at 0.5000 0.1788 0.7896; neighbours 2 H at 0.97–0.99 Å, 1 Mg at 2.09 Å
O ×2 at 0.5000 0.5531 0.9504; neighbours 2 H at 0.99 Å, 1 Mg at 2.11 Å
O ×4 at 0.2777 0.7638 0.7612; neighbours 2 H at 0.99 Å, 1 Mg at 2.07 Å
O ×4 at 0.2946 0.9681 0.9908; neighbours 2 H at 0.98 Å, 1 Mg at 2.04 Å
Volume 234.4 Å³ per formula unit, formation energy -3850 kJ/mol

---

### PrPO4
Space group P2_1/c (No. 14), 24 atoms in the conventional cell
Cell: a = 6.404 Å, b = 6.961 Å, c = 8.124 Å, β = 126.35 °
Pr ×4 at 0.8191 0.6580 0.2187; neighbours 10 O at 2.43–3.16 Å
P ×4 at 0.3093 0.6630 0.1961; neighbours 4 O at 1.53–1.55 Å
O ×4 at 0.5867 0.7140 0.3742; neighbours 1 P at 1.53 Å, 2 Pr at 2.43–2.49 Å
O ×4 at 0.3324 0.6059 0.0250; neighbours 1 P at 1.54 Å, 3 Pr at 2.44–3.16 Å
O ×4 at 0.1934 0.9946 0.7513; neighbours 1 P at 1.53 Å, 2 Pr at 2.44–2.49 Å
O ×4 at 0.1164 0.6672 0.6179; neighbours 1 P at 1.55 Å, 3 Pr at 2.53–2.76 Å
Volume 72.9 Å³ per formula unit, formation energy -1955 kJ/mol

---

### Sr2PdAu
Space group Fm-3m (No. 225), 16 atoms in the conventional cell
Cell: a = 7.466 Å
Sr ×8 at 0.7500 0.7500 0.2500; neighbours 4 Pd at 3.23 Å, 4 Au at 3.23 Å, 6 Sr at 3.73 Å
Pd ×4 at 0.5000 0.0000 0.5000; neighbours 8 Sr at 3.23 Å
Au ×4 at 0.5000 0.5000 0.5000; neighbours 8 Sr at 3.23 Å
Volume 104.0 Å³ per formula unit, formation energy -220 kJ/mol
Same arrangement of atoms: Yb2ZnGa, Eu2ZnTl, Ca2MgGa, Yb2TlGa

---

### Gd3SbO7
Space group P-1 (No. 2), 22 atoms in the conventional cell
Cell: a = 6.425 Å, b = 6.464 Å, c = 7.559 Å, α = 73.13 °, β = 89.88 °, γ = 82.03 °
Gd ×2 at 0.2626 0.4664 0.8823; neighbours 7 O at 2.30–2.48 Å
Gd ×2 at 0.2567 0.4785 0.3835; neighbours 8 O at 2.24–2.89 Å
Gd ×2 at 0.4598 0.9954 0.2523; neighbours 7 O at 2.21–2.44 Å
Sb ×1 at 0.0000 0.0000 0.0000; neighbours 6 O at 1.96–2.01 Å
Sb ×1 at 0.0000 0.0000 0.5000; neighbours 6 O at 1.95–2.02 Å
O ×2 at 0.2856 0.0636 0.5155; neighbours 1 Sb at 1.95 Å, 3 Gd at 2.31–2.56 Å
O ×2 at 0.0753 0.6808 0.0495; neighbours 1 Sb at 1.98 Å, 3 Gd at 2.35–2.67 Å
O ×2 at 0.2878 0.0643 0.9539; neighbours 1 Sb at 1.96 Å, 3 Gd at 2.32–2.48 Å
O ×2 at 0.0726 0.6733 0.6084; neighbours 1 Sb at 2.02 Å, 3 Gd at 2.35–2.59 Å
O ×2 at 0.0927 0.9380 0.2661; neighbours 2 Sb at 2.00 Å, 2 Gd at 2.44–2.89 Å
O ×2 at 0.4398 0.3549 0.1653; neighbours 4 Gd at 2.21–2.34 Å
O ×2 at 0.4513 0.3629 0.6562; neighbours 4 Gd at 2.21–2.30 Å
Volume 148.7 Å³ per formula unit, formation energy -3454 kJ/mol